Rb2ZLuCl6 (Fm-3m), Z = Cu, Ag and Au (calculated, ±0.03 eV per atom)

compound: Rb2CuLuCl6, Rb2AgLuCl6, Rb2AuLuCl6
a (Å): 10.168, 10.462, 10.485
Z–Cl distance (Å): 2.53, 2.68, 2.69
formation energy (eV per formula unit): -21.23, -21.18, -19.27

RbLuW2O8 polymorphs (±8 kJ/mol)

A) P-3m1, 229.2 Å³ per formula unit, relative energy 83.0 kJ/mol
   Rb: 12 O at 2.98–3.42 Å
   Lu: 6 O at 2.19 Å
   W: 4 O at 1.74–1.79 Å
   O: 1 W at 1.74–1.79 Å, 0 to 1 Lu at 2.19 Å, 1 to 3 Rb at 2.98–3.42 Å
B) C2/c, 154.7 Å³ per formula unit, relative energy 0.0 kJ/mol
   Rb: 12 O at 2.81–3.33 Å
   Lu: 8 O at 2.23–2.71 Å
   W: 6 O at 1.78–2.25 Å
   O: 1 to 2 W at 1.78–2.25 Å, 1 to 2 Rb at 2.81–3.33 Å, 0 to 2 Lu at 2.23–2.71 Å
C) P2_1/c, 173.3 Å³ per formula unit, relative energy 17.8 kJ/mol
   Rb: 10 O at 2.76–3.57 Å
   Lu: 8 O at 2.19–2.77 Å
   W: 6 O at 1.72–2.62 Å
   O: 1 to 3 W at 1.72–2.62 Å, 0 to 2 Lu at 2.19–2.77 Å, 0 to 3 Rb at 2.76–3.57 Å

Rb3LuCl6 polymorphs (±7 meV/atom)

a) C2/c, 304.9 Å³ per formula unit, relative energy 0 meV/atom
   Rb: 8 to 10 Cl at 3.15–4.12 Å
   Lu: 6 Cl at 2.55–2.60 Å
   Cl: 1 Lu at 2.55–2.60 Å, 4 to 5 Rb at 3.15–4.12 Å

b) Fm-3m, 346.6 Å³ per formula unit, relative energy 83 meV/atom
   Rb: 6 to 12 Cl at 3.02–3.95 Å
   Lu: 6 Cl at 2.56 Å
   Cl: 1 Lu at 2.56 Å, 5 Rb at 3.02–3.95 Å

Rb3LuO3 polymorphs

a) C2/m, 160.0 Å³ per formula unit, energy above the lowest 11 meV/atom; a = 7.588 Å, b = 12.064 Å, c = 7.091 Å, β = 99.6 °
   Rb (0.000, 0.798, 0.500): 6 O at 2.78–3.43 Å
   Rb (0.000, 0.739, 0.000): 6 O at 2.86–3.47 Å
   Rb (0.862, 0.500, 0.640): 5 O at 2.64–3.10 Å
   Lu (0.677, 0.500, 0.147): 4 O at 2.06–2.14 Å
   O (0.806, 0.639, 0.268): 1 Lu at 2.06 Å, 6 Rb at 2.78–3.15 Å
   O (0.601, 0.500, 0.842): 2 Lu at 2.12–2.14 Å, 5 Rb at 2.64–3.47 Å

b) P2_1/c, 159.9 Å³ per formula unit, energy above the lowest 0 meV/atom; a = 7.683 Å, b = 7.230 Å, c = 11.534 Å, β = 93.7 °
   Rb (0.641, 0.836, 0.078): 4 O at 2.75–2.97 Å
   Rb (0.067, 0.123, 0.158): 6 O at 2.78–3.63 Å
   Rb (0.624, 0.304, 0.190): 5 O at 2.68–3.15 Å
   Lu (0.159, 0.589, 0.069): 4 O at 2.05–2.15 Å
   O (0.254, 0.853, 0.047): 1 Lu at 2.06 Å, 6 Rb at 2.78–3.31 Å
   O (0.886, 0.551, 0.093): 2 Lu at 2.14 Å, 4 Rb at 2.79–3.45 Å
   O (0.302, 0.446, 0.195): 1 Lu at 2.05 Å, 5 Rb at 2.68–3.63 Å

RbLuA2 (R-3m), A = O, S and Se (±3 kJ/mol per atom)

| compound | a (Å) | c (Å) | volume per formula unit (Å³) | A–Lu distance (Å) | formation energy from the elements (kJ/mol) |
| --- | --- | --- | --- | --- | --- |
| RbLuO2 | 3.395 | 19.353 | 64.4 | 2.26 | -1177 |
| RbLuS2 | 3.957 | 22.692 | 102.6 | 2.70 | -825 |
| RbLuSe2 | 4.113 | 23.536 | 114.9 | 2.83 | -767 |

Rb3Lu polymorphs (±7 meV/atom)

1) I4/mmm, 257.2 Å³ per formula unit, energy above the lowest 0 meV/atom
   Rb: 4 Lu at 4.49 Å, 8 Rb at 4.49–4.51 Å
   Rb: 8 Rb at 4.49 Å, 4 Lu at 4.51 Å
   Lu: 12 Rb at 4.49–4.51 Å
2) Pm-3m, 256.8 Å³ per formula unit, energy above the lowest 5 meV/atom
   Rb: 4 Lu at 4.49 Å, 8 Rb at 4.49 Å
   Lu: 12 Rb at 4.49 Å

LuRh4B4 polymorphs (±6 kJ/mol)

a) P4_2/nmc, 102.0 Å³ per formula unit, relative energy 0.0 kJ/mol
   Lu: 12 Rh at 2.90–3.14 Å, 12 B at 2.99–3.12 Å
   B: 1 B at 1.80 Å, 5 Rh at 2.18–2.20 Å, 3 Lu at 2.99–3.12 Å
   Rh: 5 B at 2.18–2.20 Å, 6 Rh at 2.62–3.04 Å, 3 Lu at 2.90–3.14 Å

b) I4_1/acd, 102.0 Å³ per formula unit, relative energy 2.7 kJ/mol
   Lu: 12 Rh at 2.88–3.20 Å, 12 B at 2.93–3.20 Å
   B: 1 B at 1.75 Å, 5 Rh at 2.15–2.23 Å, 3 Lu at 2.93–3.20 Å
   Rh: 5 B at 2.15–2.23 Å, 6 Rh at 2.68–3.06 Å, 3 Lu at 2.88–3.20 Å

c) Ccce, 102.0 Å³ per formula unit, relative energy 0.5 kJ/mol
   Lu: 12 Rh at 2.93–3.17 Å, 12 B at 2.94–3.12 Å
   Lu: 12 Rh at 2.87–3.21 Å, 12 B at 2.92–3.23 Å
   B: 1 B at 1.77 Å, 5 Rh at 2.15–2.22 Å, 3 Lu at 2.96–3.12 Å
   B: 1 B at 1.75 Å, 5 Rh at 2.14–2.23 Å, 3 Lu at 2.92–3.20 Å
   B: 1 B at 1.77 Å, 5 Rh at 2.17–2.24 Å, 3 Lu at 2.94–3.23 Å
   Rh: 5 B at 2.15–2.21 Å, 6 Rh at 2.65–3.11 Å, 3 Lu at 2.93–3.17 Å
   Rh: 5 B at 2.14–2.24 Å, 6 Rh at 2.66–3.03 Å, 3 Lu at 2.87–3.21 Å
   Rh: 5 B at 2.15–2.23 Å, 6 Rh at 2.68–3.03 Å, 3 Lu at 2.87–3.18 Å

Crystal structure (±1.2 kcal/mol per atom)

### LuRuGe2
Space group Pbam (No. 55), 48 atoms in the conventional cell
Cell: a = 9.459 Å, b = 10.458 Å, c = 8.207 Å
Lu ×8 at 0.3239 0.4498 0.2475; neighbours 8 Ge at 2.80–3.01 Å, 4 Ru at 3.11–3.16 Å, 5 Lu at 3.47–4.14 Å
Lu ×4 at 0.3359 0.1770 0.0000; neighbours 7 Ge at 2.85–3.01 Å, 6 Ru at 3.16–3.27 Å, 4 Lu at 3.47–3.50 Å
Ge ×8 at 0.3403 0.1790 0.3478; neighbours 1 Ge at 2.50 Å, 3 Ru at 2.54–2.61 Å, 3 Lu at 2.85–2.97 Å
Ge ×4 at 0.0422 0.1180 0.5000; neighbours 2 Ru at 2.43 Å, 1 Ge at 2.59 Å, 4 Lu at 3.00 Å
Ge ×4 at 0.0368 0.1167 0.0000; neighbours 2 Ru at 2.46 Å, 1 Ge at 2.54 Å, 6 Lu at 2.87–2.98 Å
Ge ×4 at 0.1231 0.3994 0.5000; neighbours 4 Ru at 2.60–2.68 Å, 2 Lu at 2.86 Å
Ge ×4 at 0.1297 0.3962 0.0000; neighbours 4 Ru at 2.61–2.68 Å, 5 Lu at 2.80–3.01 Å
Ru ×8 at 0.0865 0.2369 0.2508; neighbours 6 Ge at 2.43–2.68 Å, 1 Ru at 2.87 Å, 5 Lu at 3.12–3.27 Å
Ru ×4 at 0.0000 0.5000 0.2479; neighbours 6 Ge at 2.54–2.61 Å, 2 Ru at 2.87 Å, 4 Lu at 3.11–3.16 Å
Volume 67.7 Å³ per formula unit, formation energy -66 kcal/mol

Ba2MgLuRuO6 polymorphs (±7 kJ/mol)

1) Immm, 156.2 Å³ per formula unit, energy above the lowest 244.8 kJ/mol; a = 5.795 Å, b = 5.968 Å, c = 9.035 Å
   Ba: 12 O at 2.79–3.42 Å
   Lu: 6 O at 2.12–2.36 Å
   Mg: 4 O at 1.97 Å
   Ru: 6 O at 2.04–2.16 Å
   O: 0 to 1 Mg at 1.97 Å, 1 Ru at 2.04–2.16 Å, 1 Lu at 2.12–2.36 Å, 4 Ba at 2.79–3.42 Å
2) P1, 179.6 Å³ per formula unit, energy above the lowest 151.6 kJ/mol; a = 5.988 Å, b = 6.027 Å, c = 6.681 Å, α = 63.2 °, β = 63.9 °, γ = 60.3 °
   Ba: 9 O at 2.64–3.47 Å
   Lu: 6 O at 2.10–2.40 Å
   Mg: 3 O at 1.90 Å
   Ru: 3 O at 1.78–1.87 Å
   O: 0 to 1 Mg at 1.90 Å, 1 Lu at 2.10–2.40 Å, 3 Ba at 2.64–3.47 Å, 0 to 1 Ru at 1.78–1.87 Å
3) P1, 154.5 Å³ per formula unit, energy above the lowest 0.0 kJ/mol; a = 5.704 Å, b = 5.712 Å, c = 6.342 Å, α = 64.1 °, β = 63.4 °, γ = 60.5 °
   Ba: 9 O at 2.64–3.12 Å
   Lu: 6 O at 2.17–2.22 Å
   Mg: 6 O at 2.11–2.20 Å
   Ru: 6 O at 2.03–2.14 Å
   O: 1 Ru at 2.03–2.14 Å, 1 Mg at 2.11–2.20 Å, 1 Lu at 2.17–2.22 Å, 3 Ba at 2.64–3.12 Å

Crystal structures (±0.07 eV/atom)

### Lu2RuGa
Space group Fm-3m (No. 225), 16 atoms in the conventional cell
Cell: a = 6.773 Å
Lu ×8 at 0.7500 0.2500 0.7500; neighbours 4 Ga at 2.93 Å, 4 Ru at 2.93 Å, 6 Lu at 3.39 Å
Ga ×4 at 0.0000 0.5000 0.5000; neighbours 8 Lu at 2.93 Å
Ru ×4 at 0.5000 0.0000 0.0000; neighbours 8 Lu at 2.93 Å
Volume 77.7 Å³ per formula unit, formation energy -0.517 eV/atom

### YZrO14
Space group P1 (No. 1), 32 atoms in the conventional cell
Cell: a = 6.571 Å, b = 6.669 Å, c = 12.206 Å, α = 86.31 °, β = 79.27 °, γ = 61.88 °
Y ×1 at 0.0768 0.8273 0.7836; neighbours 9 O at 2.24–3.19 Å
Y ×1 at 0.6215 0.2399 0.9779; neighbours 10 O at 2.24–3.02 Å
Zr ×1 at 0.5524 0.1529 0.7161; neighbours 12 O at 1.95–2.92 Å
Zr ×1 at 0.0281 0.6094 0.0510; neighbours 8 O at 1.98–2.90 Å
O ×1 at 0.6283 0.6206 0.6982; neighbours 1 O at 1.28 Å, 1 Y at 3.19 Å
O ×1 at 0.1292 0.2582 0.3529; neighbours 1 O at 1.21 Å
O ×1 at 0.7708 0.1779 0.7954; neighbours 1 Zr at 1.95 Å, 2 Y at 2.24 Å
O ×1 at 0.9368 0.8961 0.9684; neighbours 1 Zr at 1.98 Å, 2 Y at 2.24–2.26 Å
O ×1 at 0.9325 0.0708 0.5416; neighbours 2 O at 1.30–1.42 Å, 1 Zr at 2.82 Å
O ×1 at 0.6098 0.6827 0.7981; neighbours 2 O at 1.28–1.46 Å
O ×1 at 0.2889 0.2659 0.1034; neighbours 1 O at 1.44 Å, 1 Zr at 2.26 Å, 1 Y at 2.36 Å
O ×1 at 0.8204 0.0109 0.3250; neighbours 1 O at 1.23 Å
O ×1 at 0.8274 0.4039 0.0739; neighbours 1 O at 1.34 Å, 1 Zr at 2.28 Å, 1 Y at 2.56 Å
O ×1 at 0.8152 0.9923 0.2260; neighbours 2 O at 1.23–1.57 Å
O ×1 at 0.3387 0.5974 0.0809; neighbours 1 Zr at 2.10 Å, 1 Y at 2.46 Å
O ×1 at 0.4669 0.4701 0.2542; neighbours 1 O at 1.23 Å
O ×1 at 0.7527 0.2705 0.5669; neighbours 1 O at 1.30 Å, 1 Zr at 2.36 Å
O ×1 at 0.3348 0.2710 0.8771; neighbours 1 O at 1.49 Å, 2 Zr at 2.15–2.90 Å, 1 Y at 2.36 Å
O ×1 at 0.2964 0.5067 0.8914; neighbours 1 O at 1.49 Å, 2 Zr at 2.26–2.92 Å, 2 Y at 2.41 Å
O ×1 at 0.2934 0.0533 0.0834; neighbours 2 O at 1.28–1.44 Å, 1 Y at 3.02 Å
O ×1 at 0.2563 0.4798 0.6844; neighbours 1 O at 1.44 Å, 1 Zr at 2.20 Å, 1 Y at 2.34 Å
O ×1 at 0.2418 0.4444 0.5719; neighbours 2 O at 1.29–1.44 Å, 1 Zr at 2.86 Å
O ×1 at 0.2959 0.0130 0.7388; neighbours 1 O at 1.37 Å, 1 Zr at 2.25 Å, 1 Y at 2.28 Å
O ×1 at 0.2887 0.0672 0.3374; neighbours 1 O at 1.21 Å
O ×1 at 0.8356 0.7564 0.1988; neighbours 1 O at 1.57 Å, 1 Zr at 2.01 Å
O ×1 at 0.3846 0.8621 0.6499; neighbours 1 O at 1.37 Å, 1 Y at 2.44 Å, 1 Zr at 2.86 Å
O ×1 at 0.8548 0.4522 0.9654; neighbours 1 O at 1.34 Å, 1 Zr at 2.28 Å, 1 Y at 2.51 Å
O ×1 at 0.4928 0.9278 0.0230; neighbours 1 O at 1.28 Å, 1 Y at 2.59 Å
O ×1 at 0.3304 0.6394 0.2111; neighbours 1 O at 1.23 Å
O ×1 at 0.8937 0.9103 0.6118; neighbours 1 O at 1.42 Å, 1 Zr at 2.25 Å, 1 Y at 2.51 Å
O ×1 at 0.3901 0.2363 0.5430; neighbours 1 O at 1.29 Å, 1 Zr at 2.46 Å
O ×1 at 0.7140 0.8335 0.7989; neighbours 1 O at 1.46 Å, 1 Zr at 2.16 Å, 1 Y at 2.34 Å
Volume 231.6 Å³ per formula unit, formation energy -0.961 eV/atom

### ThTaN3
Space group Pnma (No. 62), 20 atoms in the conventional cell
Cell: a = 5.716 Å, b = 8.018 Å, c = 5.653 Å
Th ×4 at 0.5399 0.7500 0.5070; neighbours 10 N at 2.37–3.33 Å
Ta ×4 at 0.5000 0.5000 0.0000; neighbours 6 N at 2.07–2.09 Å
N ×4 at 0.9754 0.7500 0.4079; neighbours 2 Ta at 2.08 Å, 4 Th at 2.37–3.33 Å
N ×8 at 0.7961 0.5486 0.7939; neighbours 2 Ta at 2.07–2.09 Å, 3 Th at 2.41–2.84 Å
Volume 64.8 Å³ per formula unit, formation energy -1.550 eV/atom

### K2AgSmCl6
Space group Fm-3m (No. 225), 40 atoms in the conventional cell
Cell: a = 10.630 Å
K ×8 at 0.2500 0.2500 0.7500; neighbours 12 Cl at 3.76 Å
Sm ×4 at 0.5000 0.5000 0.0000; neighbours 6 Cl at 2.65 Å
Ag ×4 at 0.0000 0.0000 0.5000; neighbours 6 Cl at 2.67 Å
Cl ×24 at 0.7491 0.0000 0.5000; neighbours 1 Sm at 2.65 Å, 1 Ag at 2.67 Å, 4 K at 3.76 Å
Volume 300.3 Å³ per formula unit, formation energy -2.042 eV/atom

### U2Cl5O2
Space group Cmmm (No. 65), 18 atoms in the conventional cell
Cell: a = 8.425 Å, b = 13.701 Å, c = 4.098 Å
U ×4 at 0.0000 0.3005 0.0000; neighbours 2 O at 2.05 Å, 5 Cl at 2.73 Å
Cl ×8 at 0.8105 0.8612 0.0000; neighbours 2 U at 2.73 Å
Cl ×2 at 0.5000 0.0000 0.0000; neighbours 2 U at 2.73 Å
O ×4 at 0.0000 0.3004 0.5000; neighbours 2 U at 2.05 Å
Volume 236.5 Å³ per formula unit, formation energy -2.548 eV/atom

### Na2CaSiO4
Space group P2_13 (No. 198), 32 atoms in the conventional cell
Cell: a = 7.412 Å
Na ×4 at 0.9915 0.0085 0.5085; neighbours 6 O at 2.39–2.80 Å
Na ×4 at 0.2212 0.7788 0.2788; neighbours 6 O at 2.28–2.92 Å
Ca ×4 at 0.0377 0.4623 0.5377; neighbours 7 O at 2.23–2.53 Å
Si ×4 at 0.2603 0.2603 0.2603; neighbours 4 O at 1.60–1.63 Å
O ×4 at 0.8644 0.6356 0.3644; neighbours 1 Si at 1.60 Å, 1 Ca at 2.23 Å, 3 Na at 2.92 Å
O ×12 at 0.4737 0.2422 0.2079; neighbours 1 Si at 1.63 Å, 3 Na at 2.28–2.80 Å, 2 Ca at 2.47–2.53 Å
Volume 101.8 Å³ per formula unit, formation energy -2.779 eV/atom